Crystal structures (computed, ±0.05 eV/atom)

### Fe2HTe4ClO12
Space group P1 (No. 1), 20 atoms in the conventional cell
Cell: a = 5.100 Å, b = 6.520 Å, c = 9.621 Å, α = 73.11 °, β = 82.80 °, γ = 71.37 °
Fe ×1 at 0.7160 0.1469 0.4212
Fe ×1 at 0.3155 0.8594 0.5541
Te ×1 at 0.1581 0.3259 0.6718
Te ×1 at 0.8602 0.6605 0.3155
Te ×1 at 0.2920 0.1216 0.1773
Te ×1 at 0.7278 0.8784 0.7977
H ×1 at 0.9598 0.5071 0.0633
Cl ×1 at 0.9345 0.9921 0.9637
O ×1 at 0.2520 0.5803 0.5764
O ×1 at 0.7837 0.4099 0.4429
O ×1 at 0.0016 0.4344 0.1671
O ×1 at 0.9397 0.5928 0.8763
O ×1 at 0.1138 0.0153 0.3577
O ×1 at 0.9120 0.9957 0.6299
O ×1 at 0.5402 0.7901 0.2052
O ×1 at 0.4657 0.1719 0.8046
O ×1 at 0.5572 0.2141 0.2363
O ×1 at 0.4468 0.7946 0.7493
O ×1 at 0.3483 0.1777 0.5310
O ×1 at 0.6752 0.8310 0.4588
Volume 289.9 Å³ per formula unit, formation energy −1.148 eV/atom

### MgTmZn2
Space group Fm-3m (No. 225), 16 atoms in the conventional cell
Cell: a = 6.727 Å
Tm ×4 at 0.5000 0.0000 0.0000
Mg ×4 at 0.0000 0.0000 0.0000
Zn ×8 at 0.7500 0.2500 0.2500
Volume 76.1 Å³ per formula unit, formation energy −0.313 eV/atom
Same arrangement of atoms: LaEuCd2, NaHg2Tl, DyLuCu2, EuHg2Tl

### CaAl2Si2O10
Space group P2_1/m (No. 11), 30 atoms in the conventional cell
Cell: a = 5.263 Å, b = 12.830 Å, c = 5.264 Å, β = 112.86 °
Ca ×2 at 0.1767 0.2500 0.8257
Al ×2 at 0.5000 0.0000 0.0000
Al ×2 at 0.0000 0.0000 0.5000
Si ×4 at 0.4750 0.8690 0.5258
O ×2 at 0.4531 0.2500 0.5468
O ×4 at 0.1442 0.8823 0.4020
O ×4 at 0.6002 0.6172 0.8561
O ×4 at 0.6330 0.9361 0.3667
O ×4 at 0.1381 0.9458 0.8617
O ×2 at 0.8755 0.2500 0.0999
Volume 163.8 Å³ per formula unit, formation energy −2.604 eV/atom

### WOF4
Space group Pca2_1 (No. 29), 48 atoms in the conventional cell
Cell: a = 15.994 Å, b = 5.185 Å, c = 9.084 Å
W ×4 at 0.1156 0.1888 0.0980
W ×4 at 0.1557 0.5062 0.5003
O ×4 at 0.0248 0.1106 0.1778
O ×4 at 0.1491 0.5934 0.6771
F ×4 at 0.0626 0.6626 0.4237
F ×4 at 0.0924 0.5183 0.0333
F ×4 at 0.1032 0.1893 0.5075
F ×4 at 0.1032 0.0529 0.9146
F ×4 at 0.1656 0.3731 0.2650
F ×4 at 0.2254 0.7560 0.4271
F ×4 at 0.1821 0.9233 0.1624
F ×4 at 0.2422 0.3032 0.0097
Volume 94.2 Å³ per formula unit, formation energy −2.587 eV/atom

### Ag2Cr3NbS8
Space group C2 (No. 5), 28 atoms in the conventional cell
Cell: a = 12.345 Å, b = 7.251 Å, c = 7.200 Å, β = 124.62 °
Nb ×2 at 0.5000 0.1548 0.5000
Cr ×2 at 0.5000 0.1140 0.0000
Cr ×4 at 0.2502 0.8679 0.5032
Ag ×4 at 0.6305 0.6356 0.8763
S ×4 at 0.7341 0.1197 0.2676
S ×4 at 0.5081 0.3540 0.2483
S ×4 at 0.7391 0.1141 0.7120
S ×4 at 0.5156 0.8994 0.2667
Volume 265.2 Å³ per formula unit, formation energy −0.762 eV/atom

### SrGa2H2
Space group P-3m1 (No. 164), 5 atoms in the conventional cell
Cell: a = 4.368 Å, c = 4.654 Å
Sr ×1 at 0.0000 0.0000 0.0000
Ga ×2 at 0.3333 0.6667 0.4624
H ×2 at 0.3333 0.6667 0.1007
Volume 76.9 Å³ per formula unit, formation energy −0.476 eV/atom